Crystal structure (calculated, ±3 kJ/mol per atom)

K2CeTa5O15
Space group P-42_1m (No. 113), 46 atoms in the conventional cell
Cell: a = 12.536 Å, c = 3.911 Å
K ×4 at 0.6700 0.1700 0.5075
Ce ×2 at 0.0000 0.0000 0.5000
Ta ×8 at 0.2139 0.0765 0.9982
Ta ×2 at 0.0000 0.5000 0.9664
O ×8 at 0.8068 0.9228 0.4993
O ×8 at 0.4977 0.8427 0.0000
O ×8 at 0.1322 0.9390 0.9995
O ×4 at 0.7830 0.2830 0.0013
O ×2 at 0.5000 0.0000 0.5077
Volume 307.3 Å³ per formula unit, formation energy -7028 kJ/mol